Crystal structure (calculated, ±3 kJ/mol per atom)

### Ba2CoNd2Fe3O12
Space group P1 (No. 1), 20 atoms in the conventional cell
Cell: a = 5.494 Å, b = 5.497 Å, c = 7.715 Å, α = 89.97 °, β = 89.94 °, γ = 89.32 °
Ba ×1 at 0.9992 0.5024 0.7491; neighbours 12 O at 2.60–2.91 Å
Ba ×1 at 0.4979 0.9999 0.2509; neighbours 12 O at 2.60–2.92 Å
Nd ×1 at 0.4943 0.0102 0.7443; neighbours 12 O at 2.40–3.11 Å
Nd ×1 at 0.9867 0.5089 0.2560; neighbours 12 O at 2.41–3.08 Å
Fe ×1 at 0.0003 0.0021 0.4998; neighbours 6 O at 1.95–2.00 Å
Fe ×1 at 0.4980 0.4986 0.0002; neighbours 6 O at 1.94–2.02 Å
Fe ×1 at 0.9998 0.9995 0.9995; neighbours 6 O at 1.93–1.97 Å
Co ×1 at 0.4999 0.5004 0.5000; neighbours 6 O at 1.90–1.93 Å
O ×1 at 0.7323 0.2409 0.5363; neighbours 1 Co at 1.92 Å, 1 Fe at 1.98 Å, 2 Nd at 2.43–2.97 Å, 2 Ba at 2.64–2.88 Å
O ×1 at 0.2355 0.7258 0.4622; neighbours 1 Co at 1.92 Å, 1 Fe at 2.00 Å, 2 Nd at 2.42–3.04 Å, 2 Ba at 2.66–2.85 Å
O ×1 at 0.7339 0.2324 0.9635; neighbours 2 Fe at 1.95 Å, 2 Nd at 2.48–3.07 Å, 2 Ba at 2.67–2.87 Å
O ×1 at 0.2307 0.7274 0.0381; neighbours 2 Fe at 1.94–1.97 Å, 2 Nd at 2.47–3.11 Å, 2 Ba at 2.67–2.86 Å
O ×1 at 0.7528 0.7401 0.4844; neighbours 1 Co at 1.93 Å, 1 Fe at 2.00 Å, 2 Nd at 2.52–2.86 Å, 2 Ba at 2.68–2.77 Å
O ×1 at 0.2664 0.2452 0.5183; neighbours 1 Co at 1.92 Å, 1 Fe at 2.00 Å, 2 Nd at 2.50–2.92 Å, 2 Ba at 2.70–2.77 Å
O ×1 at 0.7564 0.7406 0.0164; neighbours 2 Fe at 1.96 Å, 2 Nd at 2.57–2.94 Å, 2 Ba at 2.70–2.78 Å
O ×1 at 0.2622 0.2373 0.9811; neighbours 2 Fe at 1.95 Å, 2 Nd at 2.55–2.99 Å, 2 Ba at 2.71–2.77 Å
O ×1 at 0.4877 0.5739 0.7446; neighbours 1 Co at 1.93 Å, 1 Fe at 2.02 Å, 2 Nd at 2.40–3.10 Å, 2 Ba at 2.72–2.83 Å
O ×1 at 0.0351 0.9744 0.7507; neighbours 2 Fe at 1.93–1.95 Å, 2 Nd at 2.53–2.98 Å, 2 Ba at 2.60–2.91 Å
O ×1 at 0.5409 0.4704 0.2558; neighbours 1 Co at 1.90 Å, 1 Fe at 1.99 Å, 2 Nd at 2.46–3.05 Å, 2 Ba at 2.60–2.92 Å
O ×1 at 0.9899 0.0698 0.2487; neighbours 2 Fe at 1.96 Å, 2 Nd at 2.41–3.08 Å, 2 Ba at 2.74–2.81 Å
Volume 233.0 Å³ per formula unit, formation energy −4640 kJ/mol